Crystal structures (computed, ±3 kJ/mol per atom)

### LiTiP4O12
Space group C2/c (No. 15), 72 atoms in the conventional cell
Cell: a = 11.755 Å, b = 8.260 Å, c = 9.861 Å, β = 119.66 °
Li ×4 at 0.2500 0.2500 0.5000; neighbours 6 O at 1.95–2.17 Å
Ti ×4 at 0.0000 0.0570 0.2500; neighbours 6 O at 1.99–2.10 Å
P ×8 at 0.2984 0.0116 0.8028; neighbours 4 O at 1.45–1.59 Å
P ×8 at 0.5039 0.7657 0.9716; neighbours 4 O at 1.47–1.59 Å
O ×8 at 0.2659 0.0970 0.6592; neighbours 1 P at 1.45 Å, 1 Li at 1.95 Å
O ×8 at 0.9582 0.2430 0.0875; neighbours 1 P at 1.50 Å, 1 Ti at 2.10 Å, 1 Li at 2.16 Å
O ×8 at 0.4025 0.8734 0.8304; neighbours 2 P at 1.58 Å
O ×8 at 0.0341 0.1213 0.9073; neighbours 1 P at 1.47 Å, 1 Ti at 2.03 Å
O ×8 at 0.1902 0.0677 0.3192; neighbours 1 P at 1.51 Å, 1 Ti at 1.99 Å, 1 Li at 2.17 Å
O ×8 at 0.1298 0.3779 0.0449; neighbours 2 P at 1.59 Å
Volume 208.0 Å³ per formula unit, formation energy -4524 kJ/mol

### LiTiP4O12
Space group P2_1/c (No. 14), 72 atoms in the conventional cell
Cell: a = 9.034 Å, b = 8.415 Å, c = 16.312 Å, β = 123.55 °
Li ×4 at 0.4336 0.5287 0.3493; neighbours 3 O at 1.86–2.15 Å
Ti ×4 at 0.9621 0.3605 0.8536; neighbours 6 O at 1.99–2.10 Å
P ×4 at 0.9445 0.7102 0.9307; neighbours 4 O at 1.49–1.58 Å
P ×4 at 0.3844 0.8805 0.2585; neighbours 4 O at 1.46–1.61 Å
P ×4 at 0.6528 0.7968 0.4579; neighbours 4 O at 1.47–1.62 Å
P ×4 at 0.9620 0.9751 0.8214; neighbours 4 O at 1.47–1.58 Å
O ×4 at 0.5553 0.6604 0.4617; neighbours 1 P at 1.47 Å, 1 Li at 1.89 Å
O ×4 at 0.5217 0.9163 0.3721; neighbours 2 P at 1.59 Å
O ×4 at 0.7534 0.9803 0.7617; neighbours 2 P at 1.57–1.61 Å
O ×4 at 0.0735 0.6644 0.0351; neighbours 1 P at 1.49 Å, 1 Ti at 2.02 Å
O ×4 at 0.2970 0.7218 0.2482; neighbours 1 P at 1.51 Å, 1 Ti at 2.10 Å, 1 Li at 2.15 Å
O ×4 at 0.2343 0.2304 0.0848; neighbours 2 P at 1.57–1.62 Å
O ×4 at 0.9062 0.5921 0.8527; neighbours 1 P at 1.50 Å, 1 Ti at 2.01 Å
O ×4 at 0.5365 0.4091 0.2979; neighbours 1 P at 1.46 Å, 1 Li at 1.86 Å
O ×4 at 0.0169 0.8690 0.9141; neighbours 2 P at 1.58 Å
O ×4 at 0.9787 0.3954 0.7361; neighbours 1 P at 1.47 Å, 1 Ti at 2.02 Å
O ×4 at 0.0357 0.1354 0.8613; neighbours 1 P at 1.49 Å, 1 Ti at 1.99 Å
O ×4 at 0.2287 0.3979 0.9541; neighbours 1 P at 1.49 Å, 1 Ti at 2.05 Å
Volume 258.3 Å³ per formula unit, formation energy -4461 kJ/mol

### Li2Ti3P9O28
Space group P1 (No. 1), 42 atoms in the conventional cell
Cell: a = 6.974 Å, b = 9.212 Å, c = 9.652 Å, α = 112.93 °, β = 109.73 °, γ = 97.58 °
Li ×1 at 0.3070 0.0752 0.7501; neighbours 3 O at 1.84–2.05 Å
Li ×1 at 0.8767 0.1109 0.2897; neighbours 4 O at 1.96–2.20 Å
Ti ×1 at 0.0071 0.5044 0.5203; neighbours 6 O at 1.83–2.14 Å
Ti ×1 at 0.2349 0.9790 0.2305; neighbours 6 O at 1.83–1.99 Å
Ti ×1 at 0.7731 0.0089 0.7476; neighbours 6 O at 1.89–2.14 Å
P ×1 at 0.2936 0.7736 0.4553; neighbours 4 O at 1.51–1.59 Å
P ×1 at 0.7634 0.7896 0.9422; neighbours 4 O at 1.46–1.61 Å
P ×1 at 0.6616 0.6833 0.4103; neighbours 4 O at 1.49–1.58 Å
P ×1 at 0.0914 0.6421 0.9072; neighbours 4 O at 1.46–1.60 Å
P ×1 at 0.5548 0.4972 0.0496; neighbours 3 O at 1.65–1.70 Å
P ×1 at 0.3265 0.2941 0.5778; neighbours 4 O at 1.47–1.60 Å
P ×1 at 0.8719 0.3148 0.1081; neighbours 4 O at 1.50–1.59 Å
P ×1 at 0.6862 0.2166 0.5366; neighbours 4 O at 1.49–1.57 Å
P ×1 at 0.2342 0.2344 0.0543; neighbours 4 O at 1.50–1.58 Å
O ×1 at 0.4344 0.9220 0.6222; neighbours 1 P at 1.51 Å, 1 Li at 2.01 Å, 1 Ti at 2.12 Å
O ×1 at 0.9290 0.9300 0.1192; neighbours 1 P at 1.57 Å, 1 Ti at 1.93 Å, 1 Li at 2.01 Å
O ×1 at 0.2322 0.8219 0.0412; neighbours 1 P at 1.56 Å, 1 Ti at 1.83 Å
O ×1 at 0.7963 0.8571 0.5324; neighbours 1 P at 1.49 Å, 1 Ti at 2.08 Å
O ×1 at 0.7829 0.8408 0.8141; neighbours 1 P at 1.52 Å, 1 Ti at 1.89 Å
O ×1 at 0.2024 0.8193 0.3177; neighbours 1 P at 1.51 Å, 1 Ti at 1.98 Å
O ×1 at 0.6207 0.6572 0.2310; neighbours 2 P at 1.57–1.65 Å
O ×1 at 0.0569 0.6339 0.7358; neighbours 1 P at 1.56 Å, 1 Ti at 1.83 Å
O ×1 at 0.5515 0.7416 0.9353; neighbours 1 P at 1.46 Å
O ×1 at 0.1208 0.6655 0.4662; neighbours 1 P at 1.52 Å, 1 Ti at 1.92 Å
O ×1 at 0.4310 0.6538 0.4063; neighbours 2 P at 1.58 Å
O ×1 at 0.8644 0.6383 0.9129; neighbours 2 P at 1.60–1.61 Å
O ×1 at 0.1626 0.5102 0.9351; neighbours 1 P at 1.46 Å
O ×1 at 0.7343 0.5457 0.4358; neighbours 1 P at 1.50 Å, 1 Ti at 1.95 Å
O ×1 at 0.7964 0.4637 0.1025; neighbours 2 P at 1.55–1.70 Å
O ×1 at 0.2574 0.4449 0.5792; neighbours 1 P at 1.53 Å, 1 Ti at 1.87 Å
O ×1 at 0.5526 0.3404 0.5721; neighbours 2 P at 1.57–1.60 Å
O ×1 at 0.1015 0.3548 0.1094; neighbours 2 P at 1.58 Å
O ×1 at 0.4460 0.3504 0.0894; neighbours 2 P at 1.55–1.70 Å
O ×1 at 0.8627 0.2990 0.5098; neighbours 1 P at 1.51 Å, 1 Ti at 1.97 Å, 1 Li at 2.20 Å
O ×1 at 0.3496 0.2591 0.7180; neighbours 1 P at 1.47 Å, 1 Li at 1.84 Å
O ×1 at 0.9053 0.3163 0.2712; neighbours 1 P at 1.51 Å, 1 Li at 1.96 Å, 1 Ti at 2.14 Å
O ×1 at 0.2895 0.1570 0.1677; neighbours 1 P at 1.50 Å, 1 Ti at 1.99 Å
O ×1 at 0.7702 0.1836 0.6817; neighbours 1 P at 1.49 Å, 1 Ti at 1.95 Å
O ×1 at 0.7311 0.1544 0.9573; neighbours 1 P at 1.50 Å, 1 Ti at 2.09 Å
O ×1 at 0.1819 0.1421 0.4098; neighbours 1 P at 1.54 Å, 1 Li at 1.97 Å, 1 Ti at 1.98 Å
O ×1 at 0.5393 0.0605 0.3744; neighbours 1 P at 1.53 Å, 1 Ti at 1.94 Å
O ×1 at 0.1145 0.1124 0.8726; neighbours 1 P at 1.50 Å, 1 Li at 2.05 Å, 1 Ti at 2.14 Å
Volume 512.2 Å³ per formula unit, formation energy -10495 kJ/mol